## Relaxed crystal structure (calculated, ±0.03 eV per atom)

### EuTa2O6
Space group P4/mmm (No. 123), 9 atoms in the conventional cell
Cell: a = 3.920 Å, c = 7.937 Å
Eu ×1 at 0.5000 0.5000 0.0000; neighbours 12 O at 2.69–2.77 Å
Ta ×2 at 0.0000 0.0000 0.2600; neighbours 6 O at 1.90–2.06 Å
O ×1 at 0.0000 0.0000 0.5000; neighbours 2 Ta at 1.90 Å
O ×1 at 0.0000 0.0000 0.0000; neighbours 2 Ta at 2.06 Å, 4 Eu at 2.77 Å
O ×4 at 0.5000 0.0000 0.7677; neighbours 2 Ta at 1.97 Å, 2 Eu at 2.69 Å
Volume 121.9 Å³ per formula unit, formation energy -29.37 eV per formula unit